Relaxed crystal structures (computed, from a machine-learned potential, ±0.05 eV per atom)

CuWO4
Space group P-1 (No. 2), 12 atoms in the conventional cell
Cell: a = 4.859 Å, b = 5.823 Å, c = 6.523 Å, α = 105.72 °, β = 92.47 °, γ = 107.85 °
Cu ×2 at 0.8510 0.2907 0.8079; neighbours 5 O at 1.90–2.25 Å
W ×2 at 0.6735 0.3456 0.3573; neighbours 6 O at 1.74–2.27 Å
O ×2 at 0.9552 0.2812 0.5193; neighbours 2 W at 1.88–2.27 Å, 1 Cu at 1.96 Å
O ×2 at 0.5842 0.9561 0.7428; neighbours 1 W at 1.74 Å, 1 Cu at 1.90 Å
O ×2 at 0.8450 0.3752 0.1146; neighbours 1 W at 1.85 Å, 2 Cu at 1.93–1.97 Å
O ×2 at 0.5514 0.4456 0.6571; neighbours 2 W at 1.88–2.05 Å, 1 Cu at 2.25 Å
Volume 83.7 Å³ per formula unit, formation energy -10.27 eV per formula unit

BaCaCd2
Space group P4/mmm (No. 123), 4 atoms in the conventional cell
Cell: a = 5.756 Å, c = 3.898 Å
Ba ×1 at 0.5000 0.5000 0.0000; neighbours 8 Cd at 3.48 Å, 2 Ba at 3.90 Å, 4 Ca at 4.07 Å
Ca ×1 at 0.0000 0.0000 0.0000; neighbours 8 Cd at 3.48 Å, 2 Ca at 3.90 Å, 4 Ba at 4.07 Å
Cd ×2 at 0.0000 0.5000 0.5000; neighbours 4 Ba at 3.48 Å, 4 Ca at 3.48 Å
Volume 129.1 Å³ per formula unit, formation energy -1.01 eV per formula unit
Same arrangement of atoms: SrLaTl2, TcRuSi2

MgTb4P4O16
Space group P1 (No. 1), 25 atoms in the conventional cell
Cell: a = 6.308 Å, b = 6.467 Å, c = 8.089 Å, α = 87.24 °, β = 72.10 °, γ = 83.54 °
Tb ×1 at 0.3982 0.7269 0.8615; neighbours 8 O at 2.30–3.21 Å
Tb ×1 at 0.9833 0.9467 0.2607; neighbours 8 O at 2.24–2.78 Å
Tb ×1 at 0.5798 0.2713 0.1118; neighbours 8 O at 2.19–3.07 Å
Tb ×1 at 0.0113 0.0253 0.7158; neighbours 7 O at 2.21–2.47 Å
Mg ×1 at 0.2573 0.4772 0.4984; neighbours 5 O at 1.96–2.32 Å
P ×1 at 0.9202 0.5902 0.7925; neighbours 3 O at 1.58 Å
P ×1 at 0.4426 0.8002 0.2905; neighbours 4 O at 1.52–1.56 Å
P ×1 at 0.0798 0.4111 0.2127; neighbours 4 O at 1.50–1.58 Å
P ×1 at 0.5630 0.1873 0.6721; neighbours 4 O at 1.53–1.56 Å
O ×1 at 0.9993 0.3847 0.6814; neighbours 1 P at 1.59 Å, 1 Mg at 1.96 Å, 1 Tb at 2.32 Å
O ×1 at 0.6164 0.9478 0.2846; neighbours 1 P at 1.52 Å, 2 Tb at 2.26–2.49 Å
O ×1 at 0.9839 0.6037 0.3169; neighbours 1 P at 1.50 Å, 1 Tb at 2.24 Å
O ×1 at 0.3901 0.0345 0.6774; neighbours 1 P at 1.54 Å, 2 Tb at 2.32–2.43 Å
O ×1 at 0.0512 0.9336 0.9721; neighbours 3 Tb at 2.21–2.37 Å
O ×1 at 0.5108 0.5667 0.2977; neighbours 1 P at 1.53 Å, 1 Mg at 2.01 Å, 1 Tb at 2.41 Å
O ×1 at 0.9048 0.2886 0.1799; neighbours 1 P at 1.52 Å, 2 Tb at 2.30–2.32 Å
O ×1 at 0.4616 0.4118 0.6556; neighbours 1 P at 1.54 Å, 1 Mg at 2.07 Å, 1 Tb at 2.61 Å
O ×1 at 0.7117 0.5361 0.9488; neighbours 1 P at 1.58 Å, 2 Tb at 2.19–2.48 Å
O ×1 at 0.2301 0.8338 0.4510; neighbours 1 P at 1.56 Å, 1 Mg at 2.32 Å, 2 Tb at 2.47–2.54 Å
O ×1 at 0.2637 0.4535 0.0423; neighbours 1 P at 1.54 Å, 2 Tb at 2.30–2.40 Å
O ×1 at 0.7812 0.1287 0.5281; neighbours 1 P at 1.53 Å, 2 Tb at 2.43 Å
O ×1 at 0.7879 0.7550 0.6989; neighbours 1 P at 1.59 Å, 2 Tb at 2.40–2.43 Å
O ×1 at 0.3680 0.8625 0.1288; neighbours 1 P at 1.54 Å, 3 Tb at 2.32–3.07 Å
O ×1 at 0.2143 0.2647 0.3156; neighbours 1 P at 1.58 Å, 1 Mg at 2.16 Å, 2 Tb at 2.39–2.78 Å
O ×1 at 0.6251 0.1505 0.8448; neighbours 1 P at 1.56 Å, 3 Tb at 2.26–3.21 Å
Volume 312.0 Å³ per formula unit, formation energy -78.84 eV per formula unit